Crystal structures (calculated, machine-learned potential, ±0.05 eV per atom)

### C2H9BP
Space group P2_1/c (No. 14), 52 atoms in the conventional cell
Cell: a = 6.358 Å, b = 7.490 Å, c = 11.640 Å, β = 119.67 °
B ×4 at 0.3667 0.7540 0.0961; neighbours 3 H at 1.21 Å, 1 P at 1.91 Å
P ×4 at 0.4166 0.3825 0.9387; neighbours 2 C at 1.80 Å, 1 B at 1.91 Å, 1 P at 2.18 Å
H ×4 at 0.2170 0.5616 0.7416; neighbours 1 C at 1.09 Å
H ×4 at 0.8291 0.8401 0.4583; neighbours 1 C at 1.09 Å
H ×4 at 0.7092 0.1567 0.3495; neighbours 1 B at 1.21 Å
H ×4 at 0.4944 0.8731 0.1668; neighbours 1 B at 1.21 Å
H ×4 at 0.4482 0.2186 0.1239; neighbours 1 C at 1.09 Å
H ×4 at 0.0589 0.3612 0.7281; neighbours 1 C at 1.09 Å
H ×4 at 0.7892 0.3080 0.5101; neighbours 1 B at 1.21 Å
H ×4 at 0.2098 0.1402 0.9717; neighbours 1 C at 1.09 Å
H ×4 at 0.0373 0.5419 0.8206; neighbours 1 C at 1.09 Å
C ×4 at 0.1569 0.4721 0.7935; neighbours 3 H at 1.09 Å, 1 P at 1.81 Å
C ×4 at 0.2997 0.2597 0.0282; neighbours 3 H at 1.09 Å, 1 P at 1.80 Å
Volume 120.4 Å³ per formula unit, formation energy -2.33 eV per formula unit

### PtB8C7PH24
Space group P2_1/c (No. 14), 328 atoms in the conventional cell
Cell: a = 13.382 Å, b = 14.739 Å, c = 14.981 Å, β = 93.43 °
B: neighbours 1 H at 1.18–1.31 Å, 0 to 1 C at 1.59–1.61 Å, 4 B at 1.78–1.91 Å, 0 to 2 Pt at 2.10–2.32 Å
P: neighbours 3 C at 1.82 Å, 1 Pt at 2.30 Å
H: neighbours 0 to 1 C at 1.08–1.09 Å, 0 to 1 B at 1.18–1.31 Å, 0 to 1 Pt at 1.77 Å
Pt: neighbours 1 H at 1.77 Å, 5 B at 2.10–2.32 Å, 1 P at 2.30 Å
C: neighbours 1 to 3 H at 1.08–1.09 Å, 0 to 4 B at 1.59–1.61 Å, 0 to 1 C at 1.52 Å, 0 to 1 P at 1.82 Å
Volume 368.7 Å³ per formula unit, formation energy -5.31 eV per formula unit


Mg30BCO32
Space group P1 (No. 1), 64 atoms in the conventional cell
Cell: a = 8.336 Å, b = 8.371 Å, c = 8.453 Å, α = 89.50 °, β = 89.95 °, γ = 89.83 °
Mg: neighbours 6 O at 1.92–2.41 Å
B: neighbours 4 O at 1.47–1.58 Å
C: neighbours 1 O at 1.31 Å
O: neighbours 0 to 1 B at 1.47–1.58 Å, 4 to 6 Mg at 1.92–2.41 Å, 0 to 1 C at 1.31 Å
Volume 589.9 Å³ per formula unit, formation energy -187.41 eV per formula unit

Mn23B3C3
Space group R3m (No. 160), 87 atoms in the conventional cell
Cell: a = 7.466 Å, c = 18.288 Å
Mn ×3 at 0.0000 0.0000 0.3792; neighbours 3 B at 2.11 Å, 13 Mn at 2.39–3.57 Å
Mn ×9 at 0.8432 0.6865 0.5399; neighbours 2 C at 2.07 Å, 1 B at 2.13 Å, 13 Mn at 2.41–3.57 Å
Mn ×3 at 0.3333 0.6667 0.2835; neighbours 3 C at 2.08 Å, 13 Mn at 2.41–3.52 Å
Mn ×9 at 0.4926 0.9852 0.1277; neighbours 1 C at 2.06 Å, 2 B at 2.12 Å, 13 Mn at 2.40–3.57 Å
Mn ×9 at 0.8846 0.1154 0.1163; neighbours 2 B at 2.12 Å, 14 Mn at 2.37–3.67 Å
Mn ×18 at 0.0102 0.6720 0.3319; neighbours 1 C at 2.10 Å, 1 B at 2.13 Å, 14 Mn at 2.37–3.67 Å
Mn ×9 at 0.7789 0.5577 0.2221; neighbours 2 C at 2.11 Å, 14 Mn at 2.37–3.54 Å
Mn ×3 at 0.0000 0.0000 0.0069; neighbours 12 Mn at 2.50–2.60 Å, 3 B at 2.81 Å
Mn ×3 at 0.0000 0.0000 0.2487; neighbours 16 Mn at 2.39–2.92 Å
Mn ×3 at 0.3333 0.6667 0.4155; neighbours 16 Mn at 2.40–2.94 Å
B ×9 at 0.8491 0.1509 0.4235; neighbours 9 Mn at 2.11–2.81 Å
C ×9 at 0.1487 0.8513 0.5733; neighbours 8 Mn at 2.06–2.11 Å
Volume 294.3 Å³ per formula unit, formation energy -3.92 eV per formula unit

MoBC
Space group P6_3mc (No. 186), 6 atoms in the conventional cell
Cell: a = 2.794 Å, c = 7.713 Å
B ×2 at 0.0000 0.0000 0.2307; neighbours 3 C at 1.65 Å, 6 Mo at 2.43–2.60 Å
Mo ×2 at 0.6667 0.3333 0.9947; neighbours 4 C at 2.16–2.34 Å, 6 B at 2.43–2.60 Å, 6 Mo at 2.79 Å
C ×2 at 0.3333 0.6667 0.7746; neighbours 3 B at 1.65 Å, 4 Mo at 2.16–2.34 Å
Volume 26.1 Å³ per formula unit, formation energy -0.05 eV per formula unit

Mo2BC
Space group Cmcm (No. 63), 16 atoms in the conventional cell
Cell: a = 3.098 Å, b = 17.364 Å, c = 3.055 Å
B ×4 at 0.0000 0.4713 0.2500; neighbours 2 B at 1.82 Å, 7 Mo at 2.30–2.71 Å
Mo ×4 at 0.5000 0.1846 0.7500; neighbours 5 C at 2.15–2.18 Å, 1 B at 2.71 Å, 12 Mo at 2.92–3.15 Å
Mo ×4 at 0.5000 0.4280 0.7500; neighbours 1 C at 2.08 Å, 6 B at 2.30–2.34 Å, 10 Mo at 2.92–3.10 Å
C ×4 at 0.0000 0.1917 0.2500; neighbours 6 Mo at 2.08–2.18 Å
Volume 41.1 Å³ per formula unit, formation energy -1.04 eV per formula unit

TaMo3B2C2
Space group Amm2 (No. 38), 16 atoms in the conventional cell
Cell: a = 3.078 Å, b = 3.116 Å, c = 17.461 Å
Ta ×2 at 0.5000 0.5000 0.1845; neighbours 5 C at 2.19 Å, 1 B at 2.71 Å, 8 Mo at 2.98–3.18 Å, 4 Ta at 3.08–3.12 Å
B ×2 at 0.5000 0.5000 0.0292; neighbours 2 B at 1.85 Å, 6 Mo at 2.30–2.36 Å, 1 Ta at 2.71 Å
B ×2 at 0.0000 0.0000 0.4705; neighbours 2 B at 1.85 Å, 7 Mo at 2.31–2.68 Å
Mo ×2 at 0.0000 0.0000 0.3169; neighbours 5 C at 2.17–2.19 Å, 1 B at 2.68 Å, 8 Mo at 2.93–3.12 Å, 4 Ta at 3.18 Å
Mo ×2 at 0.5000 0.5000 0.4280; neighbours 1 C at 2.06 Å, 6 B at 2.31–2.36 Å, 10 Mo at 2.90–3.12 Å
Mo ×2 at 0.0000 0.0000 0.0687; neighbours 1 C at 2.16 Å, 6 B at 2.30–2.32 Å, 6 Mo at 2.90–3.12 Å, 4 Ta at 2.98 Å
C ×2 at 0.5000 0.5000 0.3098; neighbours 5 Mo at 2.06–2.19 Å, 1 Ta at 2.19 Å
C ×2 at 0.0000 0.0000 0.1924; neighbours 2 Mo at 2.16–2.17 Å, 4 Ta at 2.19 Å
Volume 83.7 Å³ per formula unit, formation energy -3.59 eV per formula unit

B2C3N6
Space group P-1 (No. 2), 22 atoms in the conventional cell
Cell: a = 3.632 Å, b = 8.464 Å, c = 8.656 Å, α = 89.48 °, β = 89.06 °, γ = 78.12 °
B ×2 at 0.9331 0.5446 0.2200; neighbours 3 N at 1.42–1.46 Å
B ×2 at 0.9283 0.0439 0.2802; neighbours 3 N at 1.42–1.46 Å
C ×2 at 0.7714 0.1333 0.5259; neighbours 2 N at 1.21 Å
C ×2 at 0.2265 0.3661 0.0252; neighbours 2 N at 1.21 Å
C ×1 at 0.0000 0.5000 0.5000; neighbours 2 N at 1.21 Å
C ×1 at 0.0000 0.0000 0.0000; neighbours 2 N at 1.21 Å
N ×2 at 0.8149 0.6001 0.8388; neighbours 1 C at 1.21 Å, 1 B at 1.46 Å
N ×2 at 0.7267 0.1635 0.3879; neighbours 1 C at 1.23 Å, 1 B at 1.46 Å
N ×2 at 0.8182 0.1004 0.6619; neighbours 1 C at 1.21 Å, 1 B at 1.46 Å
N ×2 at 0.1182 0.4319 0.6183; neighbours 1 C at 1.21 Å, 1 B at 1.42 Å
N ×2 at 0.1208 0.9324 0.8814; neighbours 1 C at 1.21 Å, 1 B at 1.42 Å
N ×2 at 0.2653 0.3350 0.8872; neighbours 1 C at 1.22 Å, 1 B at 1.46 Å
Volume 130.2 Å³ per formula unit, formation energy 0.57 eV per formula unit


BC polymorphs (±1.3 kJ/mol)

1) Imm2, 12.7 Å³ per formula unit, energy above the lowest 0.0 kJ/mol; a = 2.136 Å, b = 2.734 Å, c = 4.347 Å
   B (0.000, 0.000, 0.404): 4 C at 1.60–1.71 Å
   C (0.000, 0.500, 0.596): 4 B at 1.60–1.71 Å

2) Cmc2_1, 12.7 Å³ per formula unit, energy above the lowest 1.4 kJ/mol; a = 2.132 Å, b = 5.129 Å, c = 4.647 Å
   B (0.500, 0.140, 0.485): 4 C at 1.60–1.71 Å
   C (0.500, 0.139, 0.140): 4 B at 1.60–1.71 Å